Relaxed crystal structures (computed, ±0.03 eV/atom)

### TbMo6Se8
Space group R-3 (No. 148), 45 atoms in the conventional cell
Cell: a = 9.351 Å, c = 11.815 Å
Tb ×3 at 0.3333 0.6667 0.6667; neighbours 8 Se at 2.81–3.04 Å
Mo ×18 at 0.3141 0.4931 0.2614; neighbours 5 Se at 2.51–2.72 Å, 4 Mo at 2.67–2.72 Å
Se ×6 at 0.3333 0.6667 0.4287; neighbours 3 Mo at 2.51 Å, 1 Tb at 2.81 Å
Se ×18 at 0.3806 0.0093 0.2495; neighbours 4 Mo at 2.56–2.72 Å, 1 Tb at 3.04 Å
Volume 298.3 Å³ per formula unit, formation energy -0.834 eV/atom

### MoTeSe
Space group P-3m1 (No. 164), 12 atoms in the conventional cell
Cell: a = 3.390 Å, c = 35.446 Å
Te ×2 at 0.3333 0.6667 0.8310; neighbours 3 Mo at 2.69 Å
Te ×2 at 0.6667 0.3333 0.2733; neighbours 3 Mo at 2.69 Å
Mo ×2 at 0.3333 0.6667 0.2211; neighbours 6 Te at 2.69 Å, 6 Mo at 3.39 Å
Mo ×2 at 0.3333 0.6667 0.5894; neighbours 6 Se at 2.55 Å
Se ×2 at 0.3333 0.6667 0.4565; neighbours 3 Mo at 2.55 Å
Se ×2 at 0.6667 0.3333 0.6353; neighbours 3 Mo at 2.55 Å
Volume 88.2 Å³ per formula unit, formation energy -0.498 eV/atom

### Mo2Te3Se
Space group P3m1 (No. 156), 12 atoms in the conventional cell
Cell: a = 3.449 Å, c = 37.223 Å
Te ×1 at 0.0000 0.0000 0.3277; neighbours 3 Mo at 2.70 Å
Te ×1 at 0.0000 0.0000 0.7061; neighbours 3 Mo at 2.70 Å
Te ×1 at 0.3333 0.6667 0.4186; neighbours 3 Mo at 2.70 Å
Te ×1 at 0.3333 0.6667 0.5168; neighbours 3 Mo at 2.70 Å
Te ×1 at 0.0000 0.0000 0.2295; neighbours 3 Mo at 2.70 Å
Te ×1 at 0.0000 0.0000 0.6079; neighbours 3 Mo at 2.70 Å
Mo ×1 at 0.0000 0.0000 0.0996; neighbours 6 Se at 2.56 Å
Mo ×1 at 0.0000 0.0000 0.4677; neighbours 6 Te at 2.70 Å, 6 Mo at 3.45 Å
Mo ×1 at 0.3333 0.6667 0.2786; neighbours 6 Te at 2.70 Å, 6 Mo at 3.45 Å
Mo ×1 at 0.3333 0.6667 0.6571; neighbours 6 Te at 2.70 Å, 6 Mo at 3.45 Å
Se ×1 at 0.3333 0.6667 0.0563; neighbours 3 Mo at 2.56 Å
Se ×1 at 0.3333 0.6667 0.1429; neighbours 3 Mo at 2.56 Å
Volume 191.7 Å³ per formula unit, formation energy -0.401 eV/atom

### Mo3Te4Se2
Space group P3m1 (No. 156), 9 atoms in the conventional cell
Cell: a = 3.428 Å, c = 30.209 Å
Te ×1 at 0.3333 0.6667 0.4035; neighbours 3 Mo at 2.70 Å
Te ×1 at 0.6667 0.3333 0.5159; neighbours 3 Mo at 2.70 Å
Te ×1 at 0.6667 0.3333 0.6374; neighbours 3 Mo at 2.70 Å
Te ×1 at 0.3333 0.6667 0.2820; neighbours 3 Mo at 2.70 Å
Mo ×1 at 0.3333 0.6667 0.1215; neighbours 6 Se at 2.56 Å
Mo ×1 at 0.3333 0.6667 0.5767; neighbours 6 Te at 2.70 Å, 6 Mo at 3.43 Å
Mo ×1 at 0.6667 0.3333 0.3427; neighbours 6 Te at 2.70 Å, 6 Mo at 3.43 Å
Se ×1 at 0.6667 0.3333 0.0680; neighbours 3 Mo at 2.56 Å
Se ×1 at 0.6667 0.3333 0.1751; neighbours 3 Mo at 2.56 Å
Volume 307.5 Å³ per formula unit, formation energy -0.424 eV/atom

### MoTeSe
Space group P3m1 (No. 156), 6 atoms in the conventional cell
Cell: a = 3.389 Å, c = 21.902 Å
Te ×1 at 0.3333 0.6667 0.5389; neighbours 3 Mo at 2.69 Å
Te ×1 at 0.3333 0.6667 0.3700; neighbours 3 Mo at 2.69 Å
Mo ×1 at 0.3333 0.6667 0.1474; neighbours 6 Se at 2.54 Å
Mo ×1 at 0.6667 0.3333 0.4545; neighbours 6 Te at 2.69 Å, 6 Mo at 3.39 Å
Se ×1 at 0.6667 0.3333 0.0731; neighbours 3 Mo at 2.54 Å
Se ×1 at 0.6667 0.3333 0.2218; neighbours 3 Mo at 2.55 Å
Volume 108.9 Å³ per formula unit, formation energy -0.477 eV/atom

### Mo2Te3Se
Space group P3m1 (No. 156), 12 atoms in the conventional cell
Cell: a = 3.450 Å, c = 36.475 Å
Te ×1 at 0.0000 0.0000 0.7074; neighbours 3 Mo at 2.70 Å
Te ×1 at 0.3333 0.6667 0.0492; neighbours 3 Mo at 2.70 Å
Te ×1 at 0.3333 0.6667 0.4143; neighbours 3 Mo at 2.70 Å
Te ×1 at 0.3333 0.6667 0.1494; neighbours 3 Mo at 2.70 Å
Te ×1 at 0.3333 0.6667 0.5146; neighbours 3 Mo at 2.70 Å
Te ×1 at 0.0000 0.0000 0.6072; neighbours 3 Mo at 2.70 Å
Mo ×1 at 0.0000 0.0000 0.0993; neighbours 6 Te at 2.70 Å, 6 Mo at 3.45 Å
Mo ×1 at 0.0000 0.0000 0.4644; neighbours 6 Te at 2.70 Å, 6 Mo at 3.45 Å
Mo ×1 at 0.3333 0.6667 0.2819; neighbours 6 Se at 2.56 Å
Mo ×1 at 0.3333 0.6667 0.6573; neighbours 6 Te at 2.70 Å, 6 Mo at 3.45 Å
Se ×1 at 0.0000 0.0000 0.3260; neighbours 3 Mo at 2.56 Å
Se ×1 at 0.0000 0.0000 0.2377; neighbours 3 Mo at 2.56 Å
Volume 188.0 Å³ per formula unit, formation energy -0.401 eV/atom

### MoWTe3Se
Space group P3m1 (No. 156), 12 atoms in the conventional cell
Cell: a = 3.448 Å, c = 36.664 Å
Te ×1 at 0.0000 0.0000 0.7072; neighbours 3 W at 2.70 Å
Te ×1 at 0.3333 0.6667 0.0492; neighbours 3 Mo at 2.70 Å
Te ×1 at 0.3333 0.6667 0.4148; neighbours 3 Mo at 2.70 Å
Te ×1 at 0.3333 0.6667 0.1489; neighbours 3 Mo at 2.70 Å
Te ×1 at 0.3333 0.6667 0.5146; neighbours 3 Mo at 2.70 Å
Te ×1 at 0.0000 0.0000 0.6072; neighbours 3 W at 2.71 Å
Mo ×1 at 0.0000 0.0000 0.0990; neighbours 6 Te at 2.70 Å, 6 Mo at 3.45 Å
Mo ×1 at 0.0000 0.0000 0.4647; neighbours 6 Te at 2.70 Å, 6 Mo at 3.45 Å
W ×1 at 0.3333 0.6667 0.2819; neighbours 6 Se at 2.56 Å
W ×1 at 0.3333 0.6667 0.6573; neighbours 6 Te at 2.70 Å, 6 W at 3.45 Å
Se ×1 at 0.0000 0.0000 0.3260; neighbours 3 W at 2.56 Å
Se ×1 at 0.0000 0.0000 0.2379; neighbours 3 W at 2.56 Å
Volume 188.7 Å³ per formula unit, formation energy -0.316 eV/atom

### Mo2WTe4Se2
Space group P-6m2 (No. 187), 9 atoms in the conventional cell
Cell: a = 3.426 Å, c = 29.698 Å
Te ×2 at 0.6667 0.3333 0.2119; neighbours 3 Mo at 2.70 Å
Te ×2 at 0.6667 0.3333 0.6646; neighbours 3 Mo at 2.70 Å
Mo ×2 at 0.3333 0.6667 0.2736; neighbours 6 Te at 2.70 Å, 6 Mo at 3.43 Å
W ×1 at 0.6667 0.3333 0.5000; neighbours 6 Se at 2.56 Å
Se ×2 at 0.3333 0.6667 0.5546; neighbours 3 W at 2.56 Å
Volume 301.9 Å³ per formula unit, formation energy -0.379 eV/atom

* * *

Relaxed crystal structures (±0.03 eV per atom)

### Mo3WTe4Se4
Space group P3m1 (No. 156), 12 atoms in the conventional cell
Cell: a = 3.392 Å, c = 35.456 Å
Te ×1 at 0.0000 0.0000 0.7068; neighbours 3 W at 2.70 Å
Te ×1 at 0.3333 0.6667 0.0448; neighbours 3 Mo at 2.69 Å
Te ×1 at 0.3333 0.6667 0.1491; neighbours 3 Mo at 2.69 Å
Te ×1 at 0.0000 0.0000 0.6023; neighbours 3 W at 2.70 Å
Mo ×1 at 0.0000 0.0000 0.0969; neighbours 6 Te at 2.69 Å, 6 Mo at 3.39 Å
Mo ×1 at 0.0000 0.0000 0.4651; neighbours 6 Se at 2.55 Å
Mo ×1 at 0.3333 0.6667 0.2864; neighbours 6 Se at 2.55 Å
W ×1 at 0.3333 0.6667 0.6546; neighbours 6 Te at 2.70 Å, 6 W at 3.39 Å
Se ×1 at 0.0000 0.0000 0.3323; neighbours 3 Mo at 2.55 Å
Se ×1 at 0.3333 0.6667 0.4191; neighbours 3 Mo at 2.55 Å
Se ×1 at 0.3333 0.6667 0.5110; neighbours 3 Mo at 2.55 Å
Se ×1 at 0.0000 0.0000 0.2404; neighbours 3 Mo at 2.55 Å
Volume 353.3 Å³ per formula unit, formation energy -5.36 eV per formula unit

### MoW2Te2Se4
Space group P-6m2 (No. 187), 9 atoms in the conventional cell
Cell: a = 3.348 Å, c = 29.844 Å
Te ×2 at 0.0000 0.0000 0.0625; neighbours 3 Mo at 2.69 Å
Mo ×1 at 0.3333 0.6667 0.0000; neighbours 6 Te at 2.69 Å, 6 Mo at 3.35 Å
W ×2 at 0.0000 0.0000 0.7721; neighbours 6 Se at 2.54 Å
Se ×2 at 0.3333 0.6667 0.7170; neighbours 3 W at 2.54 Å
Se ×2 at 0.3333 0.6667 0.1726; neighbours 3 W at 2.54 Å
Volume 289.8 Å³ per formula unit, formation energy -4.34 eV per formula unit

### Mo2WTe4Se2
Space group P3m1 (No. 156), 9 atoms in the conventional cell
Cell: a = 3.426 Å, c = 30.296 Å
Te ×1 at 0.3333 0.6667 0.4114; neighbours 3 Mo at 2.70 Å
Te ×1 at 0.6667 0.3333 0.0569; neighbours 3 Mo at 2.70 Å
Te ×1 at 0.6667 0.3333 0.1780; neighbours 3 Mo at 2.70 Å
Te ×1 at 0.3333 0.6667 0.2901; neighbours 3 Mo at 2.70 Å
Mo ×1 at 0.3333 0.6667 0.1173; neighbours 6 Te at 2.70 Å, 6 Mo at 3.43 Å
Mo ×1 at 0.6667 0.3333 0.3507; neighbours 6 Te at 2.70 Å, 6 Mo at 3.43 Å
W ×1 at 0.3333 0.6667 0.5728; neighbours 6 Se at 2.56 Å
Se ×1 at 0.6667 0.3333 0.5193; neighbours 3 W at 2.56 Å
Se ×1 at 0.6667 0.3333 0.6263; neighbours 3 W at 2.56 Å
Volume 308.0 Å³ per formula unit, formation energy -3.43 eV per formula unit

### Mo3WTe2Se6
Space group P3m1 (No. 156), 12 atoms in the conventional cell
Cell: a = 3.331 Å, c = 35.203 Å
Te ×1 at 0.3333 0.6667 0.7101; neighbours 3 Mo at 2.68 Å
Te ×1 at 0.3333 0.6667 0.6038; neighbours 3 Mo at 2.69 Å
Mo ×1 at 0.3333 0.6667 0.0998; neighbours 6 Se at 2.53 Å
Mo ×1 at 0.3333 0.6667 0.4642; neighbours 6 Se at 2.53 Å
Mo ×1 at 0.6667 0.3333 0.6570; neighbours 6 Te at 2.68 Å, 6 Mo at 3.33 Å
W ×1 at 0.6667 0.3333 0.2819; neighbours 6 Se at 2.54 Å
Se ×1 at 0.3333 0.6667 0.3288; neighbours 3 W at 2.54 Å
Se ×1 at 0.6667 0.3333 0.0530; neighbours 3 Mo at 2.53 Å
Se ×1 at 0.6667 0.3333 0.4174; neighbours 3 Mo at 2.53 Å
Se ×1 at 0.6667 0.3333 0.1466; neighbours 3 Mo at 2.53 Å
Se ×1 at 0.6667 0.3333 0.5110; neighbours 3 Mo at 2.53 Å
Se ×1 at 0.3333 0.6667 0.2349; neighbours 3 W at 2.54 Å
Volume 338.3 Å³ per formula unit, formation energy -6.96 eV per formula unit

### MoWTe3Se
Space group P3m1 (No. 156), 12 atoms in the conventional cell
Cell: a = 3.447 Å, c = 37.420 Å
Te ×1 at 0.0000 0.0000 0.3326; neighbours 3 Mo at 2.70 Å
Te ×1 at 0.3333 0.6667 0.0466; neighbours 3 Mo at 2.70 Å
Te ×1 at 0.3333 0.6667 0.4232; neighbours 3 W at 2.71 Å
Te ×1 at 0.3333 0.6667 0.1442; neighbours 3 Mo at 2.70 Å
Te ×1 at 0.3333 0.6667 0.5212; neighbours 3 W at 2.71 Å
Te ×1 at 0.0000 0.0000 0.2349; neighbours 3 Mo at 2.70 Å
Mo ×1 at 0.0000 0.0000 0.0953; neighbours 6 Te at 2.70 Å, 6 Mo at 3.45 Å
Mo ×1 at 0.3333 0.6667 0.2838; neighbours 6 Te at 2.70 Å, 6 Mo at 3.45 Å
W ×1 at 0.0000 0.0000 0.4723; neighbours 6 Te at 2.71 Å, 6 W at 3.45 Å
W ×1 at 0.3333 0.6667 0.6516; neighbours 6 Se at 2.56 Å
Se ×1 at 0.0000 0.0000 0.6947; neighbours 3 W at 2.56 Å
Se ×1 at 0.0000 0.0000 0.6084; neighbours 3 W at 2.56 Å
Volume 192.5 Å³ per formula unit, formation energy -1.90 eV per formula unit

### MoW3Te4Se4
Space group P3m1 (No. 156), 12 atoms in the conventional cell
Cell: a = 3.391 Å, c = 36.324 Å
Te ×1 at 0.0000 0.0000 0.3336; neighbours 3 W at 2.70 Å
Te ×1 at 0.0000 0.0000 0.7056; neighbours 3 W at 2.69 Å
Te ×1 at 0.0000 0.0000 0.2314; neighbours 3 W at 2.70 Å
Te ×1 at 0.0000 0.0000 0.6035; neighbours 3 W at 2.70 Å
Mo ×1 at 0.0000 0.0000 0.0973; neighbours 6 Se at 2.55 Å
W ×1 at 0.0000 0.0000 0.4685; neighbours 6 Se at 2.55 Å
W ×1 at 0.3333 0.6667 0.2825; neighbours 6 Te at 2.70 Å, 6 W at 3.39 Å
W ×1 at 0.3333 0.6667 0.6546; neighbours 6 Te at 2.69 Å, 6 W at 3.39 Å
Se ×1 at 0.3333 0.6667 0.0526; neighbours 3 Mo at 2.55 Å
Se ×1 at 0.3333 0.6667 0.4235; neighbours 3 W at 2.55 Å
Se ×1 at 0.3333 0.6667 0.1422; neighbours 3 Mo at 2.55 Å
Se ×1 at 0.3333 0.6667 0.5134; neighbours 3 W at 2.55 Å
Volume 361.7 Å³ per formula unit, formation energy -4.36 eV per formula unit